Crystal structures (calculated, ±0.9 kcal/mol per atom)

### UPClO6
Space group I-4 (No. 82), 72 atoms in the conventional cell
Cell: a = 13.138 Å, c = 6.909 Å
U ×8 at 0.3721 0.3398 0.7486; neighbours 6 O at 1.79–2.21 Å
P ×8 at 0.6350 0.3028 0.7506; neighbours 4 O at 1.52–1.58 Å
Cl ×8 at 0.9383 0.5435 0.9961; neighbours 1 Cl at 1.98 Å
O ×8 at 0.4548 0.4753 0.7465; neighbours 1 O at 1.35 Å, 1 U at 2.09 Å
O ×8 at 0.2484 0.3967 0.7480; neighbours 1 U at 1.79 Å
O ×8 at 0.3640 0.3385 0.4289; neighbours 1 P at 1.52 Å, 1 U at 2.21 Å
O ×8 at 0.6594 0.3641 0.9314; neighbours 1 P at 1.52 Å, 1 U at 2.21 Å
O ×8 at 0.8005 0.6878 0.2477; neighbours 1 P at 1.52 Å, 1 U at 2.21 Å
O ×8 at 0.5172 0.2794 0.7485; neighbours 1 P at 1.58 Å, 1 U at 2.07 Å
Volume 149.1 Å³ per formula unit, formation energy -479 kcal/mol

### Ti2N2O
Space group P1 (No. 1), 40 atoms in the conventional cell
Cell: a = 8.114 Å, b = 8.141 Å, c = 8.153 Å, α = 109.52 °, β = 109.42 °, γ = 109.28 °
Ti ×1 at 0.5131 0.4996 0.5007; neighbours 3 N at 1.94–1.97 Å, 3 O at 2.05–2.08 Å
Ti ×1 at 0.2153 0.7603 0.4576; neighbours 2 N at 1.92–1.98 Å, 4 O at 1.96–2.10 Å
Ti ×1 at 0.9610 0.2100 0.2583; neighbours 3 N at 1.97–2.02 Å, 3 O at 1.99–2.10 Å
Ti ×1 at 0.4619 0.7124 0.2471; neighbours 4 N at 1.96–2.05 Å, 2 O at 2.08–2.12 Å
Ti ×1 at 0.2912 0.2403 0.0349; neighbours 4 N at 1.97–2.10 Å, 2 O at 2.05–2.09 Å
Ti ×1 at 0.9984 0.0069 0.4962; neighbours 5 N at 1.96–2.07 Å, 1 O at 2.12 Å
Ti ×1 at 0.7598 0.9648 0.7067; neighbours 4 N at 1.95–2.07 Å, 2 O at 2.06–2.13 Å
Ti ×1 at 0.9875 0.4999 0.9920; neighbours 4 N at 1.95–2.08 Å, 2 O at 2.07–2.11 Å
Ti ×1 at 0.2445 0.5428 0.7932; neighbours 3 N at 1.96–2.03 Å, 3 O at 2.01–2.05 Å
Ti ×1 at 0.5032 0.0084 0.0132; neighbours 4 N at 1.94–2.06 Å, 2 O at 2.05–2.13 Å
Ti ×1 at 0.7364 0.4519 0.2027; neighbours 4 N at 1.94–2.06 Å, 2 O at 2.07–2.12 Å
Ti ×1 at 0.2509 0.0358 0.2953; neighbours 5 N at 1.97–2.05 Å, 1 O at 2.13 Å
Ti ×1 at 0.7097 0.7508 0.9615; neighbours 4 N at 1.98–2.06 Å, 2 O at 2.05–2.07 Å
Ti ×1 at 0.0390 0.7963 0.7546; neighbours 4 N at 1.97–2.04 Å, 2 O at 2.06–2.10 Å
Ti ×1 at 0.5455 0.2891 0.7495; neighbours 5 N at 1.98–2.05 Å, 1 O at 2.09 Å
Ti ×1 at 0.7906 0.2506 0.5435; neighbours 6 N at 2.01–2.10 Å
N ×1 at 0.7729 0.7239 0.7319; neighbours 4 Ti at 1.96–2.07 Å
N ×1 at 0.5501 0.5103 0.2765; neighbours 4 Ti at 1.94–2.10 Å
N ×1 at 0.5067 0.7692 0.0450; neighbours 4 Ti at 1.96–2.06 Å
N ×1 at 0.7252 0.2324 0.2717; neighbours 4 Ti at 1.94–2.04 Å
N ×1 at 0.2367 0.7730 0.2272; neighbours 4 Ti at 1.97–2.08 Å
N ×1 at 0.0394 0.0515 0.7751; neighbours 4 Ti at 1.95–2.07 Å
N ×1 at 0.0552 0.2765 0.5401; neighbours 4 Ti at 1.96–2.10 Å
N ×1 at 0.7653 0.2254 0.7790; neighbours 4 Ti at 1.98–2.07 Å
N ×1 at 0.7738 0.5502 0.0088; neighbours 4 Ti at 1.95–2.06 Å
N ×1 at 0.9585 0.9538 0.2245; neighbours 4 Ti at 1.99–2.05 Å
N ×1 at 0.7234 0.9576 0.4514; neighbours 4 Ti at 1.97–2.06 Å
N ×1 at 0.9947 0.5407 0.7689; neighbours 4 Ti at 1.96–2.05 Å
N ×1 at 0.2634 0.9891 0.0382; neighbours 4 Ti at 1.98–2.05 Å
N ×1 at 0.4874 0.2225 0.9494; neighbours 4 Ti at 1.97–2.03 Å
N ×1 at 0.2761 0.0339 0.5513; neighbours 4 Ti at 1.92–2.06 Å
N ×1 at 0.5387 0.2680 0.4904; neighbours 4 Ti at 1.94–2.04 Å
O ×1 at 0.2730 0.7610 0.7225; neighbours 4 Ti at 2.01–2.13 Å
O ×1 at 0.2245 0.2781 0.2664; neighbours 4 Ti at 1.99–2.13 Å
O ×1 at 0.4548 0.7316 0.5106; neighbours 4 Ti at 1.96–2.13 Å
O ×1 at 0.0092 0.4591 0.2348; neighbours 4 Ti at 2.02–2.12 Å
O ×1 at 0.2248 0.4485 0.9881; neighbours 4 Ti at 2.01–2.11 Å
O ×1 at 0.9565 0.7233 0.4606; neighbours 4 Ti at 2.03–2.12 Å
O ×1 at 0.7326 0.0082 0.9583; neighbours 4 Ti at 2.05–2.10 Å
O ×1 at 0.4491 0.4925 0.7222; neighbours 4 Ti at 2.05–2.09 Å
Volume 51.9 Å³ per formula unit, formation energy -225 kcal/mol